Relaxed crystal structures (calculated, ±0.7 kcal/mol per atom)

### Ag8Sb5As3S16
Space group P1 (No. 1), 32 atoms in the conventional cell
Cell: a = 5.806 Å, b = 8.610 Å, c = 13.636 Å, α = 83.50 °, β = 89.93 °, γ = 89.97 °
Ag ×1 at 0.7227 0.0173 0.5728; neighbours 5 S at 2.60–3.17 Å
Ag ×1 at 0.7773 0.5231 0.0738; neighbours 4 S at 2.59–2.74 Å
Ag ×1 at 0.2777 0.9791 0.4274; neighbours 4 S at 2.59–2.73 Å
Ag ×1 at 0.2217 0.4854 0.9287; neighbours 4 S at 2.59–2.74 Å
Ag ×1 at 0.2411 0.0661 0.7910; neighbours 6 S at 2.58–3.24 Å
Ag ×1 at 0.2551 0.5701 0.2917; neighbours 5 S at 2.56–3.22 Å
Ag ×1 at 0.7579 0.9236 0.2114; neighbours 6 S at 2.55–3.22 Å
Ag ×1 at 0.7458 0.4199 0.7112; neighbours 6 S at 2.56–3.22 Å
Sb ×1 at 0.7012 0.7818 0.8515; neighbours 3 S at 2.49–2.58 Å
Sb ×1 at 0.7892 0.2816 0.3612; neighbours 4 S at 2.48–2.80 Å
Sb ×1 at 0.2932 0.2193 0.1426; neighbours 4 S at 2.48–2.80 Å
Sb ×1 at 0.2044 0.7128 0.6414; neighbours 4 S at 2.49–2.83 Å
Sb ×1 at 0.7226 0.1633 0.9633; neighbours 3 S at 2.44–2.48 Å
As ×1 at 0.7664 0.6686 0.4554; neighbours 3 S at 2.24–2.29 Å
As ×1 at 0.2679 0.8313 0.0459; neighbours 3 S at 2.24–2.30 Å
As ×1 at 0.2327 0.3278 0.5449; neighbours 3 S at 2.24–2.30 Å
S ×1 at 0.6245 0.7471 0.6691; neighbours 2 Sb at 2.49–2.58 Å, 2 Ag at 2.60–2.90 Å
S ×1 at 0.8752 0.2545 0.1725; neighbours 2 Sb at 2.48–2.66 Å, 2 Ag at 2.60–2.92 Å
S ×1 at 0.3727 0.2475 0.3306; neighbours 2 Sb at 2.48–2.64 Å, 2 Ag at 2.59–2.85 Å
S ×1 at 0.1232 0.7487 0.8266; neighbours 2 Sb at 2.49–2.62 Å, 2 Ag at 2.59–2.81 Å
S ×1 at 0.8789 0.8182 0.0503; neighbours 1 As at 2.26 Å, 2 Ag at 2.57–2.59 Å
S ×1 at 0.6230 0.3136 0.5504; neighbours 1 As at 2.27 Å, 2 Ag at 2.57–2.60 Å, 1 Sb at 2.80 Å
S ×1 at 0.1402 0.1873 0.9514; neighbours 2 Sb at 2.44–2.80 Å, 2 Ag at 2.59 Å
S ×1 at 0.3772 0.6841 0.4498; neighbours 1 As at 2.26 Å, 2 Ag at 2.57–2.59 Å, 1 Sb at 2.83 Å
S ×1 at 0.1616 0.0789 0.6042; neighbours 1 As at 2.24 Å, 3 Ag at 2.58–2.73 Å
S ×1 at 0.3387 0.5826 0.1066; neighbours 1 As at 2.24 Å, 3 Ag at 2.56–2.74 Å
S ×1 at 0.8395 0.9174 0.3956; neighbours 1 As at 2.24 Å, 3 Ag at 2.55–2.74 Å
S ×1 at 0.6608 0.4337 0.8941; neighbours 1 Sb at 2.44 Å, 3 Ag at 2.56–2.74 Å
S ×1 at 0.6922 0.0677 0.7988; neighbours 2 Sb at 2.48 Å, 4 Ag at 2.62–3.19 Å
S ×1 at 0.8077 0.5678 0.3076; neighbours 1 As at 2.29 Å, 1 Sb at 2.49 Å, 3 Ag at 2.61–3.22 Å
S ×1 at 0.3101 0.9326 0.1937; neighbours 1 As at 2.30 Å, 1 Sb at 2.49 Å, 2 Ag at 2.61–3.22 Å
S ×1 at 0.1932 0.4264 0.6938; neighbours 1 As at 2.30 Å, 1 Sb at 2.49 Å, 3 Ag at 2.61–3.24 Å
Volume 677.3 Å³ per formula unit, formation energy -172 kcal/mol

---

### Ag3AsSe3
Space group Pnma (No. 62), 84 atoms in the conventional cell
Cell: a = 7.992 Å, b = 11.340 Å, c = 20.568 Å
Ag ×8 at 0.7229 0.9301 0.5576; neighbours 5 Se at 2.58–3.14 Å
Ag ×8 at 0.6498 0.0180 0.3238; neighbours 5 Se at 2.62–3.38 Å
Ag ×8 at 0.8411 0.8905 0.2169; neighbours 4 Se at 2.65–2.79 Å
Ag ×4 at 0.2750 0.2500 0.1296; neighbours 4 Se at 2.64–2.95 Å
Ag ×8 at 0.3806 0.0349 0.0592; neighbours 3 Se at 2.62–2.71 Å
As ×4 at 0.2890 0.2500 0.2928; neighbours 3 Se at 2.39–2.43 Å
As ×4 at 0.2481 0.2500 0.6054; neighbours 3 Se at 2.41 Å
As ×4 at 0.7771 0.2500 0.5563; neighbours 3 Se at 2.41–2.44 Å
Se ×8 at 0.0996 0.9162 0.0624; neighbours 1 As at 2.41 Å, 4 Ag at 2.62–3.11 Å
Se ×4 at 0.9485 0.2500 0.1089; neighbours 1 As at 2.39 Å, 5 Ag at 2.64–3.38 Å
Se ×4 at 0.0128 0.7500 0.5294; neighbours 1 As at 2.44 Å, 5 Ag at 2.65–3.14 Å
Se ×8 at 0.4256 0.0972 0.2296; neighbours 1 As at 2.43 Å, 4 Ag at 2.62–2.95 Å
Se ×4 at 0.6212 0.7500 0.2884; neighbours 1 As at 2.42 Å, 6 Ag at 2.75–3.13 Å
Se ×8 at 0.6187 0.5908 0.1221; neighbours 1 As at 2.41 Å, 3 Ag at 2.58–2.71 Å
Volume 155.3 Å³ per formula unit, formation energy -26 kcal/mol

---

### AgAs3Se6
Space group P1 (No. 1), 10 atoms in the conventional cell
Cell: a = 3.311 Å, b = 3.968 Å, c = 33.979 Å, α = 90.82 °, β = 90.70 °, γ = 114.66 °
Ag ×1 at 0.1874 0.0666 0.8972; neighbours 6 Se at 2.65–2.96 Å
As ×1 at 0.4996 1.0000 0.4995
As ×1 at 0.4677 0.5756 0.1091; neighbours 3 Se at 2.54–2.87 Å
As ×1 at 0.7732 0.2129 0.9987; neighbours 3 Se at 2.46 Å
Se ×1 at 0.6545 0.0274 0.7930; neighbours 1 Se at 2.22 Å
Se ×1 at 0.1525 0.9207 0.2076; neighbours 2 Se at 2.49 Å
Se ×1 at 0.5263 0.7319 0.9460; neighbours 1 As at 2.47 Å, 3 Ag at 2.65–2.89 Å
Se ×1 at 0.7474 0.1230 0.1575; neighbours 2 Se at 2.49 Å, 3 As at 2.54–2.87 Å
Se ×1 at 0.8407 0.3860 0.8470; neighbours 1 Se at 2.22 Å, 3 Ag at 2.66–2.96 Å
Se ×1 at 0.1506 0.9558 0.0444; neighbours 2 As at 2.46 Å
Volume 405.6 Å³ per formula unit, formation energy 107 kcal/mol

Relaxed crystal structures (±0.05 eV/atom)

### AgAsSe
Space group Pnma (No. 62), 12 atoms in the conventional cell
Cell: a = 12.356 Å, b = 3.888 Å, c = 6.183 Å
Ag ×4; neighbours 1 As at 2.56 Å, 3 Se at 2.62 Å
As ×4; neighbours 1 Se at 2.35 Å, 2 As at 2.53 Å, 1 Ag at 2.56 Å
Se ×4; neighbours 1 As at 2.35 Å, 3 Ag at 2.62 Å
Volume 74.3 Å³ per formula unit, formation energy -0.063 eV/atom

### SmAgAs2
Space group P2_1/m (No. 11), 8 atoms in the conventional cell
Cell: a = 4.005 Å, b = 3.974 Å, c = 10.358 Å, β = 90.97 °
Sm ×2; neighbours 8 As at 2.96–3.14 Å, 4 Ag at 3.43 Å, 4 Sm at 3.97–4.01 Å
Ag ×2; neighbours 4 As at 2.75 Å, 4 Ag at 2.82 Å, 4 Sm at 3.43 Å
As ×2; neighbours 4 Ag at 2.75 Å, 4 Sm at 2.96 Å
As ×2; neighbours 2 As at 2.59 Å, 4 Sm at 3.04–3.14 Å
Volume 82.4 Å³ per formula unit, formation energy -0.905 eV/atom

### SmAgZnAs2
Space group P3m1 (No. 156), 5 atoms in the conventional cell
Cell: a = 4.235 Å, c = 6.831 Å
Sm ×1; neighbours 6 As at 2.90–3.00 Å, 3 Ag at 3.44 Å, 3 Zn at 3.62 Å, 6 Sm at 4.24 Å
Zn ×1; neighbours 4 As at 2.61 Å, 3 Ag at 3.00 Å, 3 Sm at 3.62 Å
Ag ×1; neighbours 4 As at 2.59–2.67 Å, 3 Zn at 3.00 Å, 3 Sm at 3.44 Å
As ×1; neighbours 3 Zn at 2.62 Å, 1 Ag at 2.67 Å, 3 Sm at 3.00 Å
As ×1; neighbours 3 Ag at 2.59 Å, 1 Zn at 2.61 Å, 3 Sm at 2.90 Å
Volume 106.1 Å³ per formula unit, formation energy -0.763 eV/atom

### AgZnAs
Space group F-43m (No. 216), 12 atoms in the conventional cell
Cell: a = 6.127 Å
Zn ×4; neighbours 4 As at 2.65 Å, 6 Ag at 3.06 Å
Ag ×4; neighbours 4 As at 2.65 Å, 6 Zn at 3.06 Å
As ×4; neighbours 4 Zn at 2.65 Å, 4 Ag at 2.65 Å
Volume 57.5 Å³ per formula unit, formation energy -0.008 eV/atom